## Relaxed crystal structures (computed, from a machine-learned potential, ±5 kJ/mol per atom)

Be46Rh7
Space group P3m1 (No. 156), 53 atoms in the conventional cell
Cell: a = 4.165 Å, c = 32.613 Å
Be ×1 at 0.6667 0.3333 0.1244
Be ×1 at 0.6667 0.3333 0.4574
Be ×1 at 0.6667 0.3333 0.7941
Be ×1 at 0.6667 0.3333 0.2070
Be ×1 at 0.6667 0.3333 0.5402
Be ×1 at 0.6667 0.3333 0.8770
Be ×1 at 0.3333 0.6667 0.1127
Be ×1 at 0.3333 0.6667 0.4462
Be ×1 at 0.3333 0.6667 0.7827
Be ×1 at 0.3333 0.6667 0.2181
Be ×1 at 0.3333 0.6667 0.5517
Be ×1 at 0.3333 0.6667 0.8885
Be ×3 at 0.5018 0.4982 0.0600
Be ×3 at 0.5005 0.4995 0.3926
Be ×3 at 0.5027 0.4973 0.7310
Be ×3 at 0.5005 0.4995 0.2718
Be ×3 at 0.5027 0.4973 0.6034
Be ×3 at 0.5018 0.4982 0.9414
Be ×1 at 0.0000 0.0000 0.0332
Be ×1 at 0.0000 0.0000 0.3643
Be ×1 at 0.0000 0.0000 0.6997
Be ×1 at 0.0000 0.0000 0.3002
Be ×1 at 0.0000 0.0000 0.6345
Be ×1 at 0.0000 0.0000 0.9683
Be ×3 at 0.1631 0.8369 0.1658
Be ×3 at 0.1631 0.8369 0.4986
Be ×3 at 0.1634 0.8366 0.8356
Be ×1 at 0.3333 0.6667 0.3322
Rh ×1 at 0.0000 0.0000 0.1027
Rh ×1 at 0.0000 0.0000 0.4349
Rh ×1 at 0.0000 0.0000 0.7720
Rh ×1 at 0.0000 0.0000 0.2296
Rh ×1 at 0.0000 0.0000 0.5621
Rh ×1 at 0.0000 0.0000 0.8988
Rh ×1 at 0.6667 0.3333 0.6672
Volume 489.8 Å³ per formula unit, formation energy -834 kJ/mol

Y2Si2O7
Space group P2_1/m (No. 11), 22 atoms in the conventional cell
Cell: a = 5.017 Å, b = 8.039 Å, c = 7.314 Å, β = 108.80 °
Y ×4 at 0.7289 0.5081 0.7523
Si ×2 at 0.2125 0.7500 0.6326
Si ×2 at 0.6532 0.7500 0.0730
O ×4 at 0.2827 0.5842 0.5342
O ×4 at 0.8298 0.9201 0.0927
O ×2 at 0.5097 0.2500 0.1649
O ×2 at 0.4286 0.7500 0.1873
O ×2 at 0.9273 0.7500 0.6862
Volume 139.6 Å³ per formula unit, formation energy -3871 kJ/mol

Ba2I2O
Space group Ibam (No. 72), 20 atoms in the conventional cell
Cell: a = 7.477 Å, b = 13.843 Å, c = 6.753 Å
Ba ×8 at 0.3239 0.9060 0.5000
I ×8 at 0.8432 0.8500 0.5000
O ×4 at 0.0000 0.5000 0.7500
Volume 174.7 Å³ per formula unit, formation energy -1214 kJ/mol

Cs3Re6S8Cl6
Space group P2_1/c (No. 14), 46 atoms in the conventional cell
Cell: a = 9.075 Å, b = 12.567 Å, c = 10.949 Å, β = 106.20 °
Cs ×4 at 0.9761 0.2550 0.3647
Cs ×2 at 0.5000 0.5000 0.5000
Re ×4 at 0.3825 0.4556 0.1022
Re ×4 at 0.3593 0.0564 0.3609
Re ×4 at 0.3954 0.8735 0.4740
S ×4 at 0.3833 0.8926 0.2541
S ×4 at 0.3605 0.2115 0.4914
S ×4 at 0.4266 0.6298 0.1985
S ×4 at 0.1646 0.9769 0.4424
Cl ×4 at 0.2266 0.4044 0.2369
Cl ×4 at 0.1717 0.1202 0.1745
Cl ×4 at 0.2512 0.7095 0.4369
Volume 599.6 Å³ per formula unit, formation energy -2461 kJ/mol